## Coordination of Cs by N alone, 160 crystal sites (computed, machine-learned potential)

| neighbours | share |
| --- | --- |
| 12 | 20% |
| 8 | 12% |
| 6 | 12% |
| 4 | 11% |
| 7 | 8% |
| 10 | 8% |
| 9 | 5% |
| 11 | 4% |
| 3 | 4% |
| 5 | 4% |
| 17 | 2% |
| other | 9% |

* * *

## Coordination of Cs by S alone, 365 crystal sites

- 6: share 14%
- 7: share 8%
- 8: share 24%
- 9: share 14%
- 10: share 16%
- 11: share 10%
- 12: share 8%
- other: share 5%

* * *

## Coordination of Cu by Cl alone, 198 crystal sites

neighbours,share
2,4%
3,5%
4,37%
5,5%
6,50%

* * *

## Coordination of Cu by O alone, 7970 crystal sites

neighbours: 2, 3, 4, 5, 6
share: 6%, 4%, 43%, 24%, 24%